Relaxed crystal structures (computed, ±0.7 kcal/mol per atom)

Li3V3P4O16
Space group P1 (No. 1), 78 atoms in the conventional cell
Cell: a = 8.252 Å, b = 8.610 Å, c = 13.326 Å, α = 84.52 °, β = 89.87 °, γ = 89.84 °
Li: neighbours 4 to 6 O at 1.87–2.48 Å
V: neighbours 5 O at 1.86–2.14 Å
P: neighbours 4 O at 1.48–1.63 Å
O: neighbours 1 P at 1.48–1.63 Å, 0 to 2 V at 1.86–2.14 Å, 0 to 2 Li at 1.87–2.48 Å
Volume 314.2 Å³ per formula unit, formation energy −1529 kcal/mol

Li2V3P4O14
Space group P-1 (No. 2), 46 atoms in the conventional cell
Cell: a = 5.188 Å, b = 6.509 Å, c = 15.572 Å, α = 82.13 °, β = 84.15 °, γ = 72.31 °
Li ×2 at 0.0815 0.1889 0.9817; neighbours 4 O at 1.90–2.14 Å
Li ×2 at 0.3464 0.6918 0.1197; neighbours 3 O at 1.94–2.01 Å
V ×2 at 0.1610 0.2885 0.5818; neighbours 6 O at 2.10–2.37 Å
V ×2 at 0.0435 0.6323 0.8196; neighbours 6 O at 2.04–2.20 Å
V ×2 at 0.2397 0.9652 0.3287; neighbours 6 O at 2.11–2.20 Å
P ×2 at 0.1839 0.1043 0.7940; neighbours 4 O at 1.51–1.60 Å
P ×2 at 0.3814 0.4311 0.3186; neighbours 4 O at 1.48–1.58 Å
P ×2 at 0.5337 0.2400 0.0721; neighbours 4 O at 1.51–1.60 Å
P ×2 at 0.2855 0.7872 0.5375; neighbours 4 O at 1.52–1.58 Å
O ×2 at 0.0114 0.0265 0.2113; neighbours 1 P at 1.52 Å, 2 V at 2.14–2.20 Å
O ×2 at 0.2312 0.3057 0.0630; neighbours 1 P at 1.51 Å, 1 Li at 1.90 Å, 1 V at 2.20 Å
O ×2 at 0.2358 0.2940 0.2825; neighbours 1 P at 1.52 Å, 2 V at 2.16 Å
O ×2 at 0.0414 0.2965 0.8460; neighbours 1 P at 1.54 Å, 2 Li at 2.01–2.14 Å, 1 V at 2.17 Å
O ×2 at 0.1886 0.6545 0.3327; neighbours 1 P at 1.52 Å, 2 V at 2.10 Å
O ×2 at 0.1303 0.6256 0.5339; neighbours 1 P at 1.52 Å, 2 V at 2.18–2.37 Å
O ×2 at 0.3351 0.1542 0.7099; neighbours 1 P at 1.51 Å, 2 V at 2.16–2.23 Å
O ×2 at 0.5775 0.0391 0.1469; neighbours 2 P at 1.60 Å
O ×2 at 0.1206 0.9744 0.5875; neighbours 1 P at 1.52 Å, 2 V at 2.11–2.13 Å
O ×2 at 0.7122 0.1460 0.9944; neighbours 1 P at 1.52 Å, 3 Li at 1.94–2.12 Å
O ×2 at 0.4428 0.3221 0.4146; neighbours 2 P at 1.58 Å
O ×2 at 0.3784 0.5809 0.8986; neighbours 1 P at 1.51 Å, 1 Li at 1.95 Å, 1 V at 2.15 Å
O ×2 at 0.5881 0.1444 0.5500; neighbours 1 P at 1.52 Å, 2 V at 2.11–2.16 Å
O ×2 at 0.6405 0.4420 0.2714; neighbours 1 P at 1.48 Å, 1 V at 2.04 Å
Volume 247.6 Å³ per formula unit, formation energy −1333 kcal/mol

Li6V3P8O29
Space group P1 (No. 1), 92 atoms in the conventional cell
Cell: a = 9.562 Å, b = 9.580 Å, c = 13.865 Å, α = 89.41 °, β = 89.52 °, γ = 60.09 °
Li: neighbours 3 to 5 O at 1.79–2.35 Å
V: neighbours 6 O at 1.77–2.05 Å
P: neighbours 4 O at 1.47–1.61 Å
O: neighbours 1 to 2 P at 1.47–1.61 Å, 0 to 3 Li at 1.79–2.35 Å, 0 to 1 V at 1.77–2.05 Å
Volume 550.4 Å³ per formula unit, formation energy −2687 kcal/mol

LiV4P3O12
Space group P2_1 (No. 4), 40 atoms in the conventional cell
Cell: a = 6.640 Å, b = 9.940 Å, c = 8.101 Å, β = 113.93 °
Li ×2 at 0.1067 0.7400 0.4046; neighbours 4 O at 2.00–2.19 Å
V ×2 at 0.3550 0.5597 0.2335; neighbours 6 O at 2.06–2.33 Å
V ×2 at 0.4607 0.7440 0.9154; neighbours 6 O at 2.05–2.63 Å
V ×2 at 0.9532 0.7535 0.9072; neighbours 5 O at 2.02–2.16 Å
V ×2 at 0.3573 0.9380 0.2352; neighbours 6 O at 2.06–2.31 Å
P ×2 at 0.8040 0.5412 0.1241; neighbours 4 O at 1.50–1.58 Å
P ×2 at 0.5239 0.7965 0.5506; neighbours 4 O at 1.51–1.55 Å
P ×2 at 0.8094 0.9608 0.1315; neighbours 4 O at 1.49–1.59 Å
O ×2 at 0.0388 0.5807 0.2407; neighbours 1 P at 1.51 Å, 1 Li at 2.00 Å, 1 V at 2.13 Å
O ×2 at 0.6435 0.5879 0.1990; neighbours 1 P at 1.50 Å, 2 V at 2.06–2.63 Å
O ×2 at 0.7306 0.6126 0.9345; neighbours 1 P at 1.58 Å, 3 V at 2.11–2.17 Å
O ×2 at 0.2029 0.6124 0.9272; neighbours 1 P at 1.57 Å, 3 V at 2.13–2.33 Å
O ×2 at 0.3695 0.7552 0.6419; neighbours 1 P at 1.54 Å, 1 Li at 2.01 Å, 1 V at 2.05 Å
O ×2 at 0.7554 0.7428 0.6417; neighbours 1 P at 1.51 Å, 1 V at 2.02 Å
O ×2 at 0.4052 0.7470 0.3525; neighbours 1 P at 1.55 Å, 2 V at 2.06–2.09 Å, 1 Li at 2.19 Å
O ×2 at 0.2174 0.8887 0.9311; neighbours 1 P at 1.57 Å, 3 V at 2.16–2.31 Å
O ×2 at 0.7196 0.8865 0.9420; neighbours 1 P at 1.59 Å, 3 V at 2.14–2.17 Å
O ×2 at 0.0422 0.9108 0.2364; neighbours 1 P at 1.51 Å, 1 Li at 2.11 Å, 1 V at 2.11 Å
O ×2 at 0.6605 0.9316 0.2234; neighbours 1 P at 1.49 Å, 1 V at 2.06 Å
O ×2 at 0.5167 0.9513 0.5251; neighbours 1 P at 1.55 Å, 2 V at 2.09–2.15 Å
Volume 244.3 Å³ per formula unit, formation energy −1116 kcal/mol

LiVPO5
Space group P2_1/c (No. 14), 32 atoms in the conventional cell
Cell: a = 6.882 Å, b = 7.686 Å, c = 7.711 Å, β = 91.73 °
Li ×4 at 0.9869 0.8001 0.7003; neighbours 4 O at 1.95–2.17 Å
V ×4 at 0.5745 0.5490 0.6906; neighbours 5 O at 1.59–2.04 Å
P ×4 at 0.7272 0.1946 0.5202; neighbours 4 O at 1.50–1.59 Å
O ×4 at 0.3733 0.5777 0.8517; neighbours 1 P at 1.52 Å, 1 V at 1.90 Å
O ×4 at 0.6105 0.1267 0.0056; neighbours 1 P at 1.59 Å, 2 V at 1.98–2.04 Å
O ×4 at 0.7174 0.3847 0.8382; neighbours 1 P at 1.53 Å, 1 V at 1.95 Å, 1 Li at 2.17 Å
O ×4 at 0.7215 0.7092 0.6914; neighbours 1 V at 1.59 Å, 1 Li at 1.95 Å
O ×4 at 0.9374 0.2308 0.5641; neighbours 1 P at 1.50 Å, 2 Li at 1.95–2.13 Å
Volume 101.9 Å³ per formula unit, formation energy −469 kcal/mol

Li4V7P6O24
Space group Cm (No. 8), 82 atoms in the conventional cell
Cell: a = 10.519 Å, b = 13.861 Å, c = 6.617 Å, β = 106.92 °
Li ×2 at 0.0124 0.0000 0.5051; neighbours 4 O at 2.17–2.22 Å
Li ×2 at 0.6345 0.0000 0.2976; neighbours 3 O at 1.91–2.04 Å
Li ×4 at 0.4686 0.8903 0.5085; neighbours 4 O at 2.03–2.18 Å
V ×4 at 0.6731 0.6850 0.8172; neighbours 6 O at 2.08–2.23 Å
V ×2 at 0.9982 0.0000 0.0059; neighbours 6 O at 2.06–2.12 Å
V ×4 at 0.4907 0.1805 0.9962; neighbours 6 O at 2.05–2.23 Å
V ×4 at 0.8137 0.8170 0.1832; neighbours 6 O at 2.09–2.20 Å
P ×4 at 0.5893 0.6864 0.3094; neighbours 4 O at 1.49–1.57 Å
P ×2 at 0.6625 0.0000 0.9112; neighbours 4 O at 1.50–1.58 Å
P ×2 at 0.3260 0.0000 0.0852; neighbours 4 O at 1.50–1.55 Å
P ×4 at 0.3960 0.3190 0.6907; neighbours 4 O at 1.50–1.57 Å
O ×4 at 0.7973 0.1537 0.4847; neighbours 1 P at 1.50 Å, 1 V at 2.09 Å
O ×4 at 0.6521 0.2858 0.1298; neighbours 1 P at 1.57 Å, 3 V at 2.17–2.22 Å
O ×2 at 0.7952 0.0000 0.8709; neighbours 1 P at 1.50 Å, 1 V at 2.06 Å
O ×4 at 0.6533 0.9129 0.0599; neighbours 1 P at 1.58 Å, 1 Li at 2.04 Å, 2 V at 2.09–2.12 Å
O ×4 at 0.4911 0.3998 0.2449; neighbours 1 P at 1.56 Å, 2 V at 2.12 Å, 1 Li at 2.17 Å
O ×4 at 0.4925 0.7732 0.3021; neighbours 1 P at 1.57 Å, 2 V at 2.12–2.20 Å, 1 Li at 2.18 Å
O ×2 at 0.5470 0.0000 0.7121; neighbours 1 P at 1.51 Å, 2 Li at 2.04 Å
O ×2 at 0.4499 0.0000 0.2795; neighbours 1 P at 1.54 Å, 3 Li at 1.91–2.11 Å
O ×4 at 0.4871 0.2295 0.6903; neighbours 1 P at 1.57 Å, 1 Li at 2.03 Å, 2 V at 2.12–2.23 Å
O ×4 at 0.5001 0.4011 0.7621; neighbours 1 P at 1.55 Å, 2 V at 2.12 Å, 1 Li at 2.22 Å
O ×2 at 0.2004 0.0000 0.1497; neighbours 1 P at 1.50 Å, 1 V at 2.06 Å
O ×4 at 0.3324 0.2901 0.8686; neighbours 1 P at 1.57 Å, 3 V at 2.17–2.23 Å
O ×4 at 0.3300 0.9099 0.9478; neighbours 1 P at 1.55 Å, 2 V at 2.05–2.09 Å
O ×4 at 0.1903 0.1647 0.5155; neighbours 1 P at 1.49 Å, 1 V at 2.08 Å
Volume 461.5 Å³ per formula unit, formation energy −2323 kcal/mol